# Crystal structures (calculated, machine-learned potential, ±0.05 eV per atom)

### AlH3O3
Space group P1 (No. 1), 56 atoms in the conventional cell
Cell: a = 4.888 Å, b = 8.841 Å, c = 9.635 Å, α = 91.25 °, β = 90.61 °, γ = 90.99 °
Al ×1 at 0.9700 0.6619 0.5000; neighbours 6 O at 1.86–1.93 Å
Al ×1 at 0.5203 0.1657 0.9995; neighbours 6 O at 1.85–1.92 Å
Al ×1 at 0.0215 0.3315 0.5022; neighbours 6 O at 1.85–1.91 Å
Al ×1 at 0.4946 0.8355 1.0000; neighbours 6 O at 1.85–1.92 Å
Al ×1 at 0.4765 0.8350 0.4974; neighbours 6 O at 1.84–1.95 Å
Al ×1 at 0.0212 0.3412 0.9998; neighbours 6 O at 1.86–1.93 Å
Al ×1 at 0.5147 0.1597 0.5004; neighbours 6 O at 1.85–1.96 Å
Al ×1 at 0.9893 0.6613 0.0008; neighbours 6 O at 1.86–1.95 Å
H ×1 at 0.5087 0.6037 0.6119; neighbours 1 O at 0.97 Å
H ×1 at 0.9765 0.1085 0.1141; neighbours 1 O at 0.96 Å
H ×1 at 0.3252 0.3086 0.2956; neighbours 1 O at 0.98 Å
H ×1 at 0.0398 0.8934 0.8857; neighbours 1 O at 0.96 Å
H ×1 at 0.2159 0.1974 0.7049; neighbours 1 O at 0.97 Å
H ×1 at 0.2976 0.7021 0.2036; neighbours 1 O at 0.97 Å
H ×1 at 0.7846 0.7985 0.2951; neighbours 1 O at 0.97 Å
H ×1 at 0.7144 0.2991 0.7965; neighbours 1 O at 0.97 Å
H ×1 at 0.8380 0.9847 0.6028; neighbours 1 O at 0.97 Å
H ×1 at 0.8896 0.5002 0.2038; neighbours 1 O at 0.97 Å
H ×1 at 0.1516 0.0093 0.3950; neighbours 1 O at 0.97 Å
H ×1 at 0.3434 0.5192 0.8934; neighbours 1 O at 0.97 Å
H ×1 at 0.1212 0.5050 0.7037; neighbours 1 O at 0.98 Å
H ×1 at 0.3844 0.0061 0.2029; neighbours 1 O at 0.98 Å
H ×1 at 0.6666 0.4503 0.3876; neighbours 1 O at 0.97 Å
H ×1 at 0.6244 0.9953 0.7969; neighbours 1 O at 0.98 Å
H ×1 at 0.1776 0.8091 0.7004; neighbours 1 O at 0.97 Å
H ×1 at 0.4688 0.4121 0.1062; neighbours 1 O at 0.97 Å
H ×1 at 0.8201 0.1881 0.2986; neighbours 1 O at 0.97 Å
H ×1 at 0.6797 0.6888 0.7975; neighbours 1 O at 0.97 Å
H ×1 at 0.5887 0.3936 0.6239; neighbours 1 O at 0.96 Å
H ×1 at 0.9452 0.8957 0.1228; neighbours 1 O at 0.96 Å
H ×1 at 0.3714 0.5882 0.3753; neighbours 1 O at 0.96 Å
H ×1 at 0.0665 0.1048 0.8800; neighbours 1 O at 0.96 Å
O ×1 at 0.6515 0.6810 0.6088; neighbours 1 H at 0.97 Å, 2 Al at 1.89–1.95 Å
O ×1 at 0.8462 0.1890 0.1114; neighbours 1 H at 0.96 Å, 2 Al at 1.92 Å
O ×1 at 0.3433 0.3211 0.3962; neighbours 1 H at 0.98 Å, 2 Al at 1.89–1.96 Å
O ×1 at 0.1708 0.8133 0.8884; neighbours 1 H at 0.96 Å, 2 Al at 1.91–1.95 Å
O ×1 at 0.2026 0.1890 0.6044; neighbours 1 H at 0.97 Å, 2 Al at 1.85 Å
O ×1 at 0.3110 0.6930 0.1034; neighbours 1 H at 0.97 Å, 2 Al at 1.85 Å
O ×1 at 0.7892 0.8048 0.3958; neighbours 1 H at 0.97 Å, 2 Al at 1.84–1.86 Å
O ×1 at 0.7013 0.3105 0.8967; neighbours 1 H at 0.97 Å, 2 Al at 1.85 Å
O ×1 at 0.6409 0.9951 0.6057; neighbours 1 H at 0.97 Å, 2 Al at 1.90 Å
O ×1 at 0.8654 0.4979 0.1036; neighbours 1 H at 0.97 Å, 2 Al at 1.87 Å
O ×1 at 0.3489 0.9995 0.3918; neighbours 1 H at 0.97 Å, 2 Al at 1.90 Å
O ×1 at 0.1463 0.5033 0.8917; neighbours 1 H at 0.97 Å, 2 Al at 1.89–1.91 Å
O ×1 at 0.1501 0.5066 0.6035; neighbours 1 H at 0.98 Å, 2 Al at 1.91–1.93 Å
O ×1 at 0.3595 0.0074 0.1021; neighbours 1 H at 0.98 Å, 2 Al at 1.90–1.92 Å
O ×1 at 0.8554 0.4852 0.3951; neighbours 1 H at 0.97 Å, 2 Al at 1.91 Å
O ×1 at 0.6552 0.9960 0.8974; neighbours 1 H at 0.98 Å, 2 Al at 1.91 Å
O ×1 at 0.1553 0.8189 0.6006; neighbours 1 H at 0.97 Å, 2 Al at 1.87–1.89 Å
O ×1 at 0.3495 0.3230 0.1056; neighbours 1 H at 0.97 Å, 2 Al at 1.90 Å
O ×1 at 0.8352 0.1755 0.3984; neighbours 1 H at 0.97 Å, 2 Al at 1.86–1.90 Å
O ×1 at 0.6658 0.6797 0.8976; neighbours 1 H at 0.97 Å, 2 Al at 1.87–1.89 Å
O ×1 at 0.7063 0.3082 0.6141; neighbours 1 H at 0.96 Å, 2 Al at 1.90–1.92 Å
O ×1 at 0.8134 0.8143 0.1118; neighbours 1 H at 0.96 Å, 2 Al at 1.90–1.93 Å
O ×1 at 0.2802 0.6828 0.3867; neighbours 1 H at 0.96 Å, 2 Al at 1.89–1.93 Å
O ×1 at 0.1977 0.1866 0.8910; neighbours 1 H at 0.96 Å, 2 Al at 1.90–1.93 Å
Volume 52.0 Å³ per formula unit, formation energy -13.86 eV per formula unit

### AlH3O3
Space group P1 (No. 1), 56 atoms in the conventional cell
Cell: a = 5.012 Å, b = 8.681 Å, c = 9.372 Å, α = 92.41 °, β = 92.12 °, γ = 91.50 °
Al ×1 at 0.0531 0.3857 0.4928; neighbours 6 O at 1.85–1.95 Å
Al ×1 at 0.9665 0.7144 0.4944; neighbours 6 O at 1.82–1.98 Å
Al ×1 at 0.4992 0.8731 0.4962; neighbours 6 O at 1.82–2.01 Å
Al ×1 at 0.5431 0.2140 0.4955; neighbours 6 O at 1.83–1.95 Å
Al ×1 at 0.9396 0.7717 0.0044; neighbours 6 O at 1.82–2.05 Å
Al ×1 at 0.9706 0.1264 0.0027; neighbours 6 O at 1.85–2.24 Å
Al ×1 at 0.4835 0.2851 0.9974; neighbours 6 O at 1.86–1.92 Å
Al ×1 at 0.4382 0.6154 0.9971; neighbours 6 O at 1.85–1.92 Å
H ×1 at 0.5495 0.0518 0.6903; neighbours 1 O at 0.96 Å
H ×1 at 0.6441 0.0298 0.2926; neighbours 1 O at 0.96 Å
H ×1 at 0.3435 0.5932 0.3878; neighbours 1 O at 0.99 Å
H ×1 at 0.6986 0.5072 0.5961; neighbours 1 O at 0.97 Å
H ×1 at 0.9643 0.1393 0.6056; neighbours 1 O at 0.97 Å
H ×1 at 0.0612 0.9703 0.4207; neighbours 1 O at 0.97 Å
H ×1 at 0.3715 0.3933 0.7025; neighbours 1 O at 0.98 Å
H ×1 at 0.8313 0.8698 0.7136; neighbours 1 O at 0.96 Å
H ×1 at 0.2185 0.2254 0.2924; neighbours 1 O at 0.97 Å
H ×1 at 0.6565 0.4311 0.3320; neighbours 1 O at 0.96 Å
H ×1 at 0.3768 0.6464 0.6242; neighbours 1 O at 0.96 Å
H ×1 at 0.6265 0.9497 0.9175; neighbours 1 O at 0.97 Å
H ×1 at 0.1358 0.9144 0.2373; neighbours 1 O at 1.03 Å
H ×1 at 0.3280 0.9215 0.1094; neighbours 1 O at 0.98 Å
H ×1 at 0.7863 0.4907 0.1089; neighbours 1 O at 0.96 Å
H ×1 at 0.1241 0.4206 0.8772; neighbours 1 O at 0.97 Å
H ×1 at 0.7903 0.5975 0.7957; neighbours 1 O at 0.97 Å
H ×1 at 0.1180 0.3688 0.1383; neighbours 1 O at 0.96 Å
H ×1 at 0.7258 0.2174 0.2074; neighbours 1 O at 0.98 Å
H ×1 at 0.2524 0.7671 0.7982; neighbours 1 O at 0.98 Å
H ×1 at 0.6491 0.7466 0.2191; neighbours 1 O at 1.01 Å
H ×1 at 0.2774 0.0953 0.8052; neighbours 1 O at 0.97 Å
H ×1 at 0.8047 0.2630 0.7874; neighbours 1 O at 0.98 Å
H ×1 at 0.1322 0.6117 0.2076; neighbours 1 O at 0.98 Å
O ×1 at 0.4107 0.0601 0.6176; neighbours 1 H at 0.96 Å, 2 Al at 1.92–2.01 Å
O ×1 at 0.6471 0.0361 0.3952; neighbours 1 H at 0.96 Å, 2 Al at 1.87–1.89 Å
O ×1 at 0.1537 0.5592 0.3859; neighbours 1 H at 0.99 Å, 2 Al at 1.91–1.94 Å
O ×1 at 0.8855 0.5400 0.6054; neighbours 1 H at 0.97 Å, 2 Al at 1.90 Å
O ×1 at 0.8711 0.2354 0.6070; neighbours 1 H at 0.97 Å, 2 Al at 1.92–1.95 Å
O ×1 at 0.1557 0.8779 0.3942; neighbours 1 H at 0.97 Å, 2 Al at 1.94–1.98 Å
O ×1 at 0.6493 0.7174 0.3930; neighbours 2 Al at 1.82 Å
O ×1 at 0.3841 0.3859 0.5987; neighbours 1 H at 0.98 Å, 2 Al at 1.90–1.95 Å
O ×1 at 0.8162 0.8677 0.6109; neighbours 1 H at 0.96 Å, 2 Al at 1.88 Å
O ×1 at 0.2232 0.2282 0.3960; neighbours 1 H at 0.97 Å, 2 Al at 1.83–1.85 Å
O ×1 at 0.7379 0.3458 0.3780; neighbours 1 H at 0.96 Å, 2 Al at 1.89 Å
O ×1 at 0.2939 0.7442 0.6134; neighbours 1 H at 0.96 Å, 2 Al at 1.91–1.96 Å
O ×1 at 0.8191 0.9498 0.9136; neighbours 1 H at 0.97 Å, 2 Al at 1.85–1.90 Å
O ×1 at 0.1405 0.9378 0.1305; neighbours 2 H at 0.98–1.03 Å, 2 Al at 2.05–2.24 Å
O ×1 at 0.5990 0.4615 0.1045; neighbours 1 H at 0.96 Å, 2 Al at 1.86–1.89 Å
O ×1 at 0.3159 0.4350 0.8846; neighbours 1 H at 0.97 Å, 2 Al at 1.90–1.92 Å
O ×1 at 0.7360 0.6393 0.8869; neighbours 1 H at 0.97 Å, 2 Al at 1.82–1.86 Å
O ×1 at 0.1839 0.2682 0.1141; neighbours 1 H at 0.96 Å, 2 Al at 1.87–1.90 Å
O ×1 at 0.6850 0.1552 0.1198; neighbours 1 H at 0.98 Å, 2 Al at 1.85–1.92 Å
O ×1 at 0.2456 0.7618 0.9019; neighbours 1 H at 0.98 Å, 2 Al at 1.84 Å
O ×1 at 0.6365 0.7687 0.1142; neighbours 1 H at 1.01 Å, 2 Al at 1.87–1.92 Å
O ×1 at 0.2860 0.1165 0.9075; neighbours 1 H at 0.97 Å, 2 Al at 1.85–1.90 Å
O ×1 at 0.7892 0.2647 0.8912; neighbours 1 H at 0.98 Å, 2 Al at 1.86 Å
O ×1 at 0.1222 0.6174 0.1035; neighbours 1 H at 0.98 Å, 2 Al at 1.90 Å
Volume 50.9 Å³ per formula unit, formation energy -13.69 eV per formula unit

### Al4H3P3O15
Space group C2/c (No. 15), 100 atoms in the conventional cell
Cell: a = 18.896 Å, b = 7.145 Å, c = 7.124 Å, β = 101.82 °
Al ×8 at 0.6676 0.4940 0.3486; neighbours 6 O at 1.80–2.02 Å
Al ×8 at 0.5762 0.7709 0.1594; neighbours 6 O at 1.79–2.06 Å
P ×4 at 0.0000 0.8817 0.2500; neighbours 4 O at 1.49–1.55 Å
P ×8 at 0.6688 0.8659 0.5889; neighbours 4 O at 1.50–1.56 Å
H ×4 at 0.5000 0.9968 0.2500; neighbours 1 O at 0.97 Å
H ×8 at 0.7023 0.2930 0.6099; neighbours 1 O at 0.97 Å
O ×8 at 0.5646 0.5105 0.2373; neighbours 1 P at 1.55 Å, 2 Al at 1.95–1.97 Å
O ×8 at 0.5217 0.2609 0.4235; neighbours 1 P at 1.49 Å, 1 Al at 1.80 Å
O ×8 at 0.7378 0.9619 0.5651; neighbours 1 P at 1.51 Å, 1 Al at 1.80 Å
O ×8 at 0.6119 0.0074 0.6078; neighbours 1 P at 1.50 Å, 1 Al at 1.79 Å
O ×8 at 0.6409 0.7430 0.4080; neighbours 1 P at 1.56 Å, 2 Al at 1.92–1.94 Å
O ×8 at 0.6838 0.7339 0.7595; neighbours 1 P at 1.52 Å, 1 Al at 1.80 Å
O ×4 at 0.5000 0.8617 0.2500; neighbours 1 H at 0.97 Å, 2 Al at 1.81 Å
O ×8 at 0.6614 0.3785 0.5934; neighbours 1 H at 0.97 Å, 3 Al at 1.95–2.06 Å
Volume 235.4 Å³ per formula unit, formation energy -68.55 eV per formula unit

### AlH2P3O10
Space group P2_1/c (No. 14), 64 atoms in the conventional cell
Cell: a = 7.206 Å, b = 8.499 Å, c = 12.319 Å, β = 113.42 °
Al ×4 at 0.7543 0.5671 0.2940; neighbours 6 O at 1.83–1.93 Å
P ×4 at 0.3550 0.3916 0.1375; neighbours 4 O at 1.49–1.61 Å
P ×4 at 0.1429 0.3866 0.2937; neighbours 4 O at 1.49–1.57 Å
P ×4 at 0.2104 0.6165 0.4794; neighbours 4 O at 1.48–1.61 Å
H ×4 at 0.2310 0.3672 0.9451; neighbours 1 O at 0.98 Å
H ×4 at 0.2619 0.8211 0.3924; neighbours 1 O at 0.98 Å
O ×4 at 0.2257 0.4641 0.2061; neighbours 2 P at 1.57–1.61 Å
O ×4 at 0.2056 0.4205 0.0085; neighbours 1 H at 0.98 Å, 1 P at 1.54 Å
O ×4 at 0.2652 0.4692 0.4154; neighbours 2 P at 1.57–1.61 Å
O ×4 at 0.5395 0.4905 0.1668; neighbours 1 P at 1.49 Å, 1 Al at 1.83 Å
O ×4 at 0.3941 0.2217 0.1698; neighbours 1 P at 1.49 Å, 1 Al at 1.86 Å
O ×4 at 0.9879 0.6433 0.4180; neighbours 1 P at 1.49 Å, 1 Al at 1.88 Å
O ×4 at 0.1986 0.2161 0.3106; neighbours 1 P at 1.50 Å, 1 Al at 1.93 Å
O ×4 at 0.9225 0.4229 0.2525; neighbours 1 P at 1.49 Å, 1 Al at 1.93 Å
O ×4 at 0.2926 0.5789 0.6075; neighbours 1 P at 1.48 Å, 1 Al at 1.86 Å
O ×4 at 0.3327 0.7569 0.4624; neighbours 1 H at 0.98 Å, 1 P at 1.55 Å
Volume 173.1 Å³ per formula unit, formation energy -38.73 eV per formula unit

### Al3H6P2O11
Space group Pna2_1 (No. 33), 88 atoms in the conventional cell
Cell: a = 6.167 Å, b = 11.667 Å, c = 13.846 Å
Al ×4 at 0.6177 0.2140 0.1379; neighbours 5 O at 1.76–1.94 Å
Al ×4 at 0.9064 0.2357 0.4343; neighbours 3 O at 1.76–1.87 Å
Al ×4 at 0.4804 0.3052 0.7440; neighbours 1 H at 1.56 Å, 3 O at 1.79–1.86 Å
P ×4 at 0.5759 0.0341 0.9791; neighbours 4 O at 1.49–1.56 Å
P ×4 at 0.9103 0.0782 0.2602; neighbours 4 O at 1.51–1.55 Å
H ×4 at 0.4699 0.2597 0.8495; neighbours 1 Al at 1.56 Å
H ×4 at 0.8185 0.3278 0.0389; neighbours 1 O at 0.97 Å
H ×4 at 0.7075 0.2417 0.6129; neighbours 1 O at 1.01 Å
H ×4 at 0.8578 0.4058 0.3696; neighbours 1 O at 1.04 Å
H ×4 at 0.8753 0.4746 0.6220; neighbours 1 O at 0.98 Å
H ×4 at 0.7551 0.0010 0.4245; neighbours 1 O at 1.00 Å
O ×4 at 0.6885 0.0929 0.2096; neighbours 1 P at 1.55 Å, 1 Al at 1.78 Å
O ×4 at 0.8325 0.4409 0.9586; neighbours 1 H at 1.00 Å, 1 P at 1.56 Å
O ×4 at 0.8440 0.2984 0.1034; neighbours 1 H at 0.97 Å, 2 Al at 1.76 Å
O ×4 at 0.9110 0.4404 0.5595; neighbours 1 H at 0.98 Å, 1 P at 1.56 Å
O ×4 at 0.6792 0.1408 0.0155; neighbours 1 P at 1.49 Å, 1 Al at 1.94 Å
O ×4 at 0.8825 0.0952 0.3704; neighbours 1 P at 1.55 Å, 1 Al at 1.87 Å
O ×4 at 0.5583 0.3273 0.2258; neighbours 1 P at 1.51 Å, 1 Al at 1.83 Å
O ×4 at 0.7752 0.7429 0.1852; neighbours 1 H at 1.01 Å, 2 Al at 1.86 Å
O ×4 at 0.5121 0.4571 0.7367; neighbours 1 P at 1.53 Å, 1 Al at 1.79 Å
O ×4 at 0.8199 0.4903 0.3857; neighbours 1 H at 1.04 Å, 1 P at 1.53 Å
O ×4 at 0.6564 0.2499 0.4942; neighbours 2 Al at 1.76 Å
Volume 249.1 Å³ per formula unit, formation energy -43.09 eV per formula unit

### AlH2PO4
Space group P2_1/c (No. 14), 32 atoms in the conventional cell
Cell: a = 5.104 Å, b = 8.549 Å, c = 10.465 Å, β = 119.20 °
Al ×4 at 0.7351 0.6763 0.6753; neighbours 4 O at 1.72–1.74 Å
P ×4 at 0.6042 0.3053 0.6636; neighbours 4 O at 1.51 Å
H ×4 at 0.9273 0.9919 0.4988; neighbours 1 H at 0.74 Å
H ×4 at 0.9701 0.9795 0.9643; neighbours 1 H at 0.74 Å
O ×4 at 0.8841 0.2085 0.7536; neighbours 1 P at 1.52 Å, 1 Al at 1.73 Å
O ×4 at 0.6821 0.4777 0.6782; neighbours 1 P at 1.51 Å, 1 Al at 1.72 Å
O ×4 at 0.4630 0.2559 0.5038; neighbours 1 P at 1.52 Å, 1 Al at 1.74 Å
O ×4 at 0.3822 0.2770 0.7185; neighbours 1 P at 1.52 Å, 1 Al at 1.73 Å
Volume 99.7 Å³ per formula unit, formation energy -18.05 eV per formula unit

### ZnAl6H16P4O28
Space group P1 (No. 1), 55 atoms in the conventional cell
Cell: a = 7.665 Å, b = 8.258 Å, c = 9.588 Å, α = 78.33 °, β = 73.46 °, γ = 68.72 °
Al ×1 at 0.3376 0.7307 0.1018; neighbours 6 O at 1.81–2.20 Å
Al ×1 at 0.0858 0.3111 0.7679; neighbours 5 O at 1.73–1.97 Å
Al ×1 at 0.3735 0.1669 0.5292; neighbours 1 H at 1.67 Å, 4 O at 1.76–1.93 Å
Al ×1 at 0.6293 0.8253 0.4658; neighbours 1 H at 1.67 Å, 4 O at 1.77–1.94 Å
Al ×1 at 0.9214 0.6865 0.2279; neighbours 5 O at 1.73–2.00 Å
Al ×1 at 0.6664 0.2741 0.8981; neighbours 6 O at 1.81–2.20 Å
Zn ×1 at 0.9990 0.0038 0.0043; neighbours 6 O at 1.97–2.24 Å
P ×1 at 0.7514 0.4067 0.3658; neighbours 2 O at 1.58–1.64 Å, 1 P at 2.29 Å
P ×1 at 0.4458 0.6134 0.7664; neighbours 3 O at 1.53–1.70 Å, 1 P at 2.33 Å
P ×1 at 0.5549 0.3889 0.2327; neighbours 3 O at 1.52–1.69 Å, 1 P at 2.29 Å
P ×1 at 0.2399 0.6076 0.6313; neighbours 2 O at 1.57–1.64 Å, 1 P at 2.33 Å
H ×1 at 0.3330 0.9762 0.3733; neighbours 1 O at 0.98 Å
H ×1 at 0.3396 0.0024 0.1331; neighbours 1 O at 0.96 Å
H ×1 at 0.9512 0.6028 0.4972; neighbours 1 O at 0.96 Å
H ×1 at 0.4461 0.1643 0.7659; neighbours 1 O at 1.02 Å
H ×1 at 0.4587 0.3124 0.4081; neighbours 1 Al at 1.67 Å
H ×1 at 0.2307 0.3540 0.9675; neighbours 1 O at 1.06 Å
H ×1 at 0.0311 0.2514 0.1616; neighbours 1 O at 0.98 Å
H ×1 at 0.7986 0.1217 0.4299; neighbours 1 O at 0.98 Å
H ×1 at 0.1880 0.8905 0.5852; neighbours 1 O at 0.98 Å
H ×1 at 0.9678 0.7918 0.8332; neighbours 1 O at 0.98 Å
H ×1 at 0.7838 0.6489 0.0242; neighbours 1 O at 1.04 Å
H ×1 at 0.5378 0.6881 0.5929; neighbours 1 Al at 1.67 Å
H ×1 at 0.5656 0.8508 0.2232; neighbours 1 O at 1.02 Å
H ×1 at 0.0263 0.2553 0.5342; neighbours 1 O at 0.96 Å
H ×1 at 0.6464 0.0080 0.8702; neighbours 1 O at 0.96 Å
H ×1 at 0.6690 0.0098 0.6228; neighbours 1 O at 0.97 Å
O ×1 at 0.1151 0.8148 0.6446; neighbours 1 H at 0.98 Å, 1 P at 1.64 Å
O ×1 at 0.3158 0.8787 0.9249; neighbours 1 O at 1.46 Å, 1 Al at 1.89 Å, 1 Zn at 2.23 Å
O ×1 at 0.4255 0.8119 0.7850; neighbours 1 O at 1.46 Å, 1 P at 1.63 Å
O ×1 at 0.3776 0.8887 0.1875; neighbours 1 H at 0.96 Å, 1 Al at 1.83 Å
O ×1 at 0.6113 0.6214 0.0295; neighbours 1 O at 1.46 Å, 1 Al at 1.94 Å
O ×1 at 0.0792 0.5359 0.7364; neighbours 1 P at 1.57 Å, 1 Al at 1.80 Å
O ×1 at 0.3620 0.5336 0.2375; neighbours 1 P at 1.52 Å, 1 Al at 1.85 Å
O ×1 at 0.1055 0.3308 0.9640; neighbours 1 H at 1.06 Å, 1 O at 1.44 Å, 1 Al at 1.97 Å
O ×1 at 0.8898 0.8328 0.9275; neighbours 1 H at 0.98 Å, 1 O at 1.44 Å, 1 Zn at 2.21 Å
O ×1 at 0.3369 0.1992 0.7129; neighbours 1 H at 1.02 Å, 2 Al at 1.76–1.78 Å
O ×1 at 0.6689 0.4310 0.0572; neighbours 1 O at 1.46 Å, 1 P at 1.69 Å, 1 Al at 2.20 Å
O ×1 at 0.1133 0.2935 0.5641; neighbours 1 H at 0.96 Å, 2 Al at 1.85–1.93 Å
O ×1 at 0.3685 0.9786 0.4630; neighbours 1 H at 0.98 Å, 2 Al at 1.81–1.94 Å
O ×1 at 0.0777 0.8052 0.1517; neighbours 2 Al at 1.73–1.81 Å, 1 Zn at 1.97 Å
O ×1 at 0.9267 0.1963 0.8487; neighbours 2 Al at 1.73–1.81 Å, 1 Zn at 1.98 Å
O ×1 at 0.6321 0.0139 0.5327; neighbours 1 H at 0.97 Å, 2 Al at 1.81–1.93 Å
O ×1 at 0.8841 0.6933 0.4326; neighbours 1 H at 0.96 Å, 2 Al at 1.83–1.91 Å
O ×1 at 0.3348 0.5725 0.9437; neighbours 1 O at 1.46 Å, 1 P at 1.70 Å, 1 Al at 2.20 Å
O ×1 at 0.6735 0.8134 0.2764; neighbours 1 H at 1.02 Å, 2 Al at 1.77–1.78 Å
O ×1 at 0.1024 0.1871 0.0764; neighbours 1 H at 0.98 Å, 1 O at 1.44 Å, 1 Zn at 2.24 Å
O ×1 at 0.9072 0.6740 0.0251; neighbours 1 H at 1.04 Å, 1 O at 1.44 Å, 1 Al at 2.00 Å
O ×1 at 0.6404 0.4695 0.7621; neighbours 1 P at 1.53 Å, 1 Al at 1.85 Å
O ×1 at 0.9172 0.4641 0.2498; neighbours 1 P at 1.58 Å, 1 Al at 1.82 Å
O ×1 at 0.3931 0.3826 0.9732; neighbours 1 O at 1.46 Å, 1 Al at 1.94 Å
O ×1 at 0.6242 0.1192 0.8107; neighbours 1 H at 0.96 Å, 1 Al at 1.83 Å
O ×1 at 0.5754 0.1909 0.2144; neighbours 1 O at 1.46 Å, 1 P at 1.62 Å
O ×1 at 0.6875 0.1261 0.0747; neighbours 1 O at 1.46 Å, 1 Al at 1.89 Å, 1 Zn at 2.19 Å
O ×1 at 0.8758 0.1977 0.3800; neighbours 1 H at 0.98 Å, 1 P at 1.64 Å
Volume 538.8 Å³ per formula unit, formation energy -82.42 eV per formula unit

### Al2H18SO15
Space group P2_1/c (No. 14), 144 atoms in the conventional cell
Cell: a = 7.000 Å, b = 19.343 Å, c = 12.217 Å, β = 117.96 °
Al ×4 at 0.9086 0.1146 0.9669; neighbours 4 O at 1.67–1.83 Å
Al ×4 at 0.1582 0.0217 0.2064; neighbours 4 O at 1.68–1.81 Å
H ×4 at 0.8011 0.8437 0.2489; neighbours 1 O at 0.98 Å
H ×4 at 0.4864 0.0911 0.5818
H ×4 at 0.1053 0.1590 0.2245; neighbours 1 O at 0.97 Å
H ×4 at 0.2466 0.8730 0.7434; neighbours 1 O at 0.97 Å
H ×4 at 0.5393 0.1789 0.8889; neighbours 1 O at 1.00 Å
H ×4 at 0.7564 0.2262 0.9670; neighbours 1 O at 0.99 Å
H ×4 at 0.4997 0.0694 0.2204; neighbours 1 O at 1.00 Å
H ×4 at 0.5123 0.0813 0.3508; neighbours 1 O at 1.00 Å
H ×4 at 0.0693 0.0494 0.3783; neighbours 1 O at 0.99 Å
H ×4 at 0.0614 0.9664 0.3561; neighbours 1 O at 1.01 Å
H ×4 at 0.1274 0.1700 0.3546; neighbours 1 O at 0.97 Å
H ×4 at 0.5297 0.2809 0.0821
H ×4 at 0.5334 0.2451 0.1056
H ×4 at 0.0996 0.2232 0.0005; neighbours 1 O at 0.98 Å
H ×4 at 0.2392 0.2334 0.8018; neighbours 1 O at 0.99 Å
H ×4 at 0.1811 0.1762 0.9194; neighbours 1 O at 1.00 Å
H ×4 at 0.7399 0.0968 0.1389; neighbours 1 O at 0.97 Å
H ×4 at 0.4100 0.0810 0.6055
S ×4 at 0.9118 0.1412 0.5102; neighbours 4 O at 1.46–1.49 Å
O ×4 at 0.9605 0.2155 0.5370; neighbours 1 S at 1.48 Å
O ×4 at 0.6817 0.1288 0.4644; neighbours 1 S at 1.46 Å
O ×4 at 0.9768 0.1203 0.4153; neighbours 1 S at 1.49 Å
O ×4 at 0.0412 0.1018 0.6255; neighbours 1 S at 1.48 Å
O ×4 at 0.4524 0.0450 0.8831; neighbours 1 O at 1.21 Å
O ×4 at 0.8530 0.0569 0.8545; neighbours 2 Al at 1.67 Å
O ×4 at 0.9881 0.0861 0.1149; neighbours 2 Al at 1.71 Å
O ×4 at 0.6478 0.1125 0.1738; neighbours 2 H at 0.97 Å
O ×4 at 0.7010 0.1800 0.9323; neighbours 2 H at 0.99 Å, 1 Al at 1.82 Å
O ×4 at 0.4331 0.0543 0.2729; neighbours 2 H at 1.00 Å, 1 Al at 1.81 Å
O ×4 at 0.1138 0.0119 0.3403; neighbours 2 H at 0.99–1.01 Å, 1 Al at 1.81 Å
O ×4 at 0.1860 0.1851 0.3007; neighbours 2 H at 0.97 Å
O ×4 at 0.1160 0.1757 0.9769; neighbours 2 H at 0.98–1.00 Å, 1 Al at 1.83 Å
O ×4 at 0.2812 0.1844 0.8256; neighbours 2 H at 0.98 Å
O ×4 at 0.6878 0.9564 0.0860; neighbours 1 O at 1.21 Å
Volume 365.3 Å³ per formula unit, formation energy -45.77 eV per formula unit